# Li8Ni5O10 polymorphs (computed, ±7 meV/atom)

A) P1, 222.3 Å³ per formula unit, relative energy 0 meV/atom; a = 4.770 Å, b = 6.298 Å, c = 7.739 Å, α = 87.5 °, β = 78.1 °, γ = 77.7 °
   Li: 4 O at 1.88–2.11 Å
   Ni: 4 O at 1.77–1.90 Å
   O: 2 Ni at 1.77–1.90 Å, 2 to 4 Li at 1.88–2.11 Å

B) P-1, 194.7 Å³ per formula unit, relative energy 23 meV/atom; a = 5.316 Å, b = 5.780 Å, c = 7.697 Å, α = 110.6 °, β = 90.8 °, γ = 116.1 °
   Li: 4 O at 1.80–2.03 Å
   Ni: 6 O at 1.91–2.27 Å
   O: 3 to 4 Li at 1.80–2.03 Å, 3 Ni at 1.91–2.27 Å

# Li2NiO2 polymorphs (±0.8 kcal/mol)

1) R-3m, 50.3 Å³ per formula unit, relative energy 15.1 kcal/mol; a = 3.015 Å, c = 19.151 Å
   Li (0.000, 0.000, 0.238): 3 O at 1.85 Å
   Ni (0.667, 0.333, 0.333): 6 O at 2.11 Å
   O (0.333, 0.667, 0.063): 3 Li at 1.85 Å, 3 Ni at 2.11 Å

2) Immm, 46.0 Å³ per formula unit, relative energy 0.0 kcal/mol; a = 2.769 Å, b = 3.707 Å, c = 8.962 Å
   Li (0.000, 0.500, 0.797): 4 O at 1.93–1.96 Å
   Ni (0.500, 0.000, 0.000): 4 O at 1.88 Å
   O (0.000, 0.000, 0.858): 2 Ni at 1.88 Å, 4 Li at 1.93–1.96 Å

3) P-3m1, 40.9 Å³ per formula unit, relative energy 3.8 kcal/mol; a = 3.074 Å, c = 5.002 Å
   Li (0.667, 0.333, 0.860): 4 O at 1.88–2.03 Å
   Ni (0.000, 0.000, 0.500): 6 O at 2.13 Å
   O (0.333, 0.667, 0.734): 4 Li at 1.88–2.03 Å, 3 Ni at 2.13 Å

# Average voltages against Li, lowest structures at 0 K (±0.17 V)

- Ni7MnO16: step Li6Ni7MnO16 to Li8Ni7MnO16, Li per unit of it 6 to 8, voltage against Li metal 3.74 V
- Ni7O12: step Li4Ni7O12 to Li5Ni7O12, Li per unit of it 4 to 5, voltage against Li metal 3.82 V
- Ni7TiO16: step Li6Ni7TiO16 to Li8Ni7TiO16, Li per unit of it 6 to 8, voltage against Li metal 3.86 V
- Ni9FeO20: step Li8Ni9FeO20 to Li10Ni9FeO20, Li per unit of it 8 to 10, voltage against Li metal 3.71 V

# Li5NiO4 polymorphs (±7 meV/atom)

A) Pbca, 94.1 Å³ per formula unit, energy above the lowest 75 meV/atom
   Li: 3 to 5 O at 1.81–2.23 Å
   Ni: 4 O at 1.82–1.89 Å
   O: 4 to 6 Li at 1.81–2.23 Å, 1 Ni at 1.82–1.89 Å
B) Aea2, 93.1 Å³ per formula unit, energy above the lowest 25 meV/atom
   Li: 4 O at 1.88–2.08 Å
   Ni: 4 O at 1.86 Å
   O: 1 Ni at 1.86 Å, 5 Li at 1.88–2.08 Å
C) Pbca, 92.9 Å³ per formula unit, energy above the lowest 0 meV/atom
   Li: 4 O at 1.90–2.09 Å
   Ni: 4 O at 1.82–1.89 Å
   O: 1 Ni at 1.82–1.89 Å, 5 Li at 1.90–2.09 Å

# LiNi2O4 polymorphs (±5 kJ/mol)

A) P6_3mc, 62.8 Å³ per formula unit, relative energy 31.2 kJ/mol; a = 5.590 Å, c = 9.277 Å
   Li (0.333, 0.667, 0.891): 4 O at 1.86–2.05 Å
   Li (0.000, 0.000, 0.997): 4 O at 1.74–1.83 Å
   Ni (0.333, 0.667, 0.490): 6 O at 1.99–2.06 Å
   Ni (0.663, 0.831, 0.215): 6 O at 1.85–1.89 Å
   O (0.333, 0.667, 0.112): 3 Ni at 1.86 Å, 1 Li at 2.05 Å
   O (0.000, 0.000, 0.309): 1 Li at 1.74 Å, 3 Ni at 1.85 Å
   O (0.159, 0.841, 0.604): 1 Li at 1.83 Å, 3 Ni at 1.89–1.99 Å
   O (0.034, 0.517, 0.333): 1 Li at 1.86 Å, 3 Ni at 1.88–2.06 Å
B) P4_332, 64.6 Å³ per formula unit, relative energy 0.0 kJ/mol; a = 8.023 Å
   Li (0.005, 0.005, 0.005): 4 O at 1.91–1.93 Å
   Ni (0.117, 0.133, 0.625): 6 O at 1.86–1.88 Å
   Ni (0.125, 0.875, 0.375): 6 O at 2.03 Å
   O (0.098, 0.126, 0.393): 3 Ni at 1.86–2.03 Å, 1 Li at 1.93 Å
   O (0.117, 0.617, 0.883): 3 Ni at 1.88 Å, 1 Li at 1.91 Å
C) Imma, 64.2 Å³ per formula unit, relative energy 1.7 kJ/mol; a = 5.550 Å, b = 5.579 Å, c = 8.300 Å
   Li (0.000, 0.750, 0.862): 4 O at 1.91 Å
   Ni (0.500, 0.500, 0.000): 6 O at 1.87 Å
   Ni (0.250, 0.250, 0.750): 6 O at 1.88–2.07 Å
   O (0.276, 0.250, 0.998): 3 Ni at 1.87–2.07 Å, 1 Li at 1.92 Å
   O (0.500, 0.026, 0.775): 3 Ni at 1.87 Å, 1 Li at 1.91 Å
D) P-1, 65.3 Å³ per formula unit, relative energy 32.6 kJ/mol; a = 2.822 Å, b = 4.857 Å, c = 5.051 Å, α = 109.2 °, β = 90.3 °, γ = 92.3 °
   Li (0.500, 0.000, 0.500): 6 O at 2.05–2.14 Å
   Ni (0.500, 0.500, 0.000): 6 O at 1.86–2.07 Å
   Ni (0.000, 0.000, 0.000): 6 O at 1.86–1.87 Å
   O (0.483, 0.772, 0.798): 3 Ni at 1.87–1.92 Å, 1 Li at 2.14 Å
   O (0.032, 0.243, 0.783): 3 Ni at 1.86–2.07 Å, 2 Li at 2.05–2.10 Å
E) P2/m, 65.3 Å³ per formula unit, relative energy 32.3 kJ/mol; a = 4.958 Å, b = 2.777 Å, c = 5.034 Å, β = 109.5 °
   Li (0.500, 0.500, 0.000): 6 O at 2.02–2.14 Å
   Ni (0.500, 0.000, 0.500): 6 O at 1.86 Å
   Ni (0.000, 0.500, 0.500): 6 O at 1.89–2.08 Å
   O (0.244, 0.000, 0.698): 3 Ni at 1.86–1.89 Å, 2 Li at 2.14 Å
   O (0.711, 0.500, 0.719): 3 Ni at 1.86–2.08 Å, 1 Li at 2.02 Å
F) Imma, 63.9 Å³ per formula unit, relative energy 36.4 kJ/mol; a = 5.559 Å, b = 5.615 Å, c = 8.191 Å
   Li (0.250, 0.250, 0.750): 6 O at 2.02–2.08 Å
   Ni (0.000, 0.000, 0.500): 6 O at 1.86 Å
   Ni (0.250, 0.750, 0.750): 6 O at 1.89–2.08 Å
   O (0.000, 0.524, 0.727): 3 Ni at 1.86–1.89 Å, 2 Li at 2.08 Å
   O (0.778, 0.250, 0.504): 3 Ni at 1.87–2.08 Å, 1 Li at 2.02 Å

# Li3Ni4O8 polymorphs (±7 meV/atom)

A) C2/m, 130.1 Å³ per formula unit, energy above the lowest 9 meV/atom; a = 9.987 Å, b = 5.598 Å, c = 5.575 Å, β = 123.4 °
   Li: 6 O at 2.05–2.10 Å
   Ni: 6 O at 1.86–2.11 Å
   O: 3 Ni at 1.86–2.11 Å, 2 to 3 Li at 2.05–2.10 Å
B) P-1, 128.3 Å³ per formula unit, energy above the lowest 51 meV/atom; a = 5.529 Å, b = 5.601 Å, c = 5.669 Å, α = 118.5 °, β = 118.5 °, γ = 91.2 °
   Li: 6 O at 1.95–2.26 Å
   Ni: 6 O at 1.86–2.11 Å
   O: 2 to 4 Ni at 1.86–2.11 Å, 1 to 3 Li at 1.95–2.26 Å
C) C2/m, 131.2 Å³ per formula unit, energy above the lowest 6 meV/atom; a = 10.069 Å, b = 5.524 Å, c = 5.724 Å, β = 124.5 °
   Li: 6 O at 2.07–2.12 Å
   Ni: 6 O at 1.86–2.10 Å
   O: 3 Ni at 1.86–2.10 Å, 2 to 3 Li at 2.07–2.12 Å
D) C2, 131.7 Å³ per formula unit, energy above the lowest 0 meV/atom; a = 9.987 Å, b = 5.615 Å, c = 5.015 Å, β = 110.5 °
   Li: 6 O at 2.01–2.20 Å
   Ni: 6 O at 1.86–2.11 Å
   O: 3 Ni at 1.86–2.11 Å, 2 to 3 Li at 2.01–2.20 Å